## Crystal structure (computed, from a machine-learned potential, ±0.05 eV per atom)

### Mg14WCu
Space group P-6m2 (No. 187), 16 atoms in the conventional cell
Cell: a = 6.196 Å, c = 9.838 Å
Mg ×3 at 0.9999 0.4999 0.0000
Mg ×3 at 0.0023 0.5011 0.5000
Mg ×6 at 0.1581 0.8419 0.2510
Mg ×2 at 0.6667 0.3333 0.2503
Cu ×1 at 0.0000 0.0000 0.0000
W ×1 at 0.0000 0.0000 0.5000
Volume 327.0 Å³ per formula unit, formation energy 2.66 eV per formula unit
Same arrangement of atoms: Mg14NbMo, CaMg14Co, Mg14MoZn, Mg14YNi


## Crystal structures (±0.05 eV/atom)

### Mg6WCu
Space group Amm2 (No. 38), 16 atoms in the conventional cell
Cell: a = 4.369 Å, b = 7.514 Å, c = 9.261 Å
Mg ×4 at 0.0000 0.2358 0.1195
Mg ×2 at 0.0000 0.5000 0.9017
Mg ×4 at 0.5000 0.2027 0.8858
Mg ×2 at 0.5000 0.5000 0.6790
Cu ×2 at 0.0000 0.5000 0.2946
W ×2 at 0.5000 0.5000 0.1142
Volume 152.0 Å³ per formula unit, formation energy 0.287 eV/atom

---

### Mg6WCu
Space group Amm2 (No. 38), 16 atoms in the conventional cell
Cell: a = 4.756 Å, b = 5.984 Å, c = 10.513 Å
Mg ×4 at 0.0000 0.2517 0.4216
Mg ×4 at 0.5000 0.7418 0.0872
Mg ×2 at 0.5000 0.0000 0.3190
Mg ×2 at 0.5000 0.5000 0.3236
Cu ×2 at 0.0000 0.0000 0.1664
W ×2 at 0.0000 0.5000 0.1723
Volume 149.6 Å³ per formula unit, formation energy 0.343 eV/atom